Crystal structures (calculated, machine-learned potential, ±0.03 eV per atom)

### NaCaLaFeO6
Space group F-43m (No. 216), 40 atoms in the conventional cell
Cell: a = 7.956 Å
Na ×4 at 0.0000 0.0000 0.0000; neighbours 12 O at 2.82 Å
Ca ×4 at 0.7500 0.7500 0.7500; neighbours 6 O at 2.16 Å
La ×4 at 0.0000 0.5000 0.0000; neighbours 12 O at 2.82 Å
Fe ×4 at 0.2500 0.2500 0.2500; neighbours 6 O at 1.81 Å
O ×24 at 0.0219 0.2500 0.2500; neighbours 1 Fe at 1.81 Å, 1 Ca at 2.16 Å, 2 Na at 2.82 Å, 2 La at 2.82 Å
Volume 125.9 Å³ per formula unit, formation energy -20.99 eV per formula unit
Same arrangement of atoms: BaSrCuBiO6, NaBaPrWO6, BaTbEuSbO6, KPrFeBiO6

### CaNiLaFeO6
Space group Pc (No. 7), 20 atoms in the conventional cell
Cell: a = 5.375 Å, b = 5.353 Å, c = 9.276 Å, β = 125.30 °
Ca ×2 at 0.2565 0.2812 0.7505; neighbours 12 O at 2.37–3.14 Å
La ×2 at 0.7465 0.7689 0.7496; neighbours 12 O at 2.42–3.02 Å
Fe ×2 at 0.9997 0.2495 0.9996; neighbours 6 O at 1.95 Å
Ni ×2 at 0.5000 0.2491 0.5003; neighbours 6 O at 1.89 Å
O ×2 at 0.8115 0.7555 0.2455; neighbours 1 Ni at 1.89 Å, 1 Fe at 1.96 Å, 2 Ca at 2.37–3.02 Å, 2 La at 2.57–2.83 Å
O ×2 at 0.2591 0.9656 0.0352; neighbours 1 Ni at 1.89 Å, 1 Fe at 1.96 Å, 2 Ca at 2.40–3.13 Å, 2 La at 2.61–2.70 Å
O ×2 at 0.6793 0.9734 0.4652; neighbours 1 Ni at 1.89 Å, 1 Fe at 1.96 Å, 2 Ca at 2.40–3.14 Å, 2 La at 2.62–2.68 Å
O ×2 at 0.2008 0.2593 0.2543; neighbours 1 Ni at 1.89 Å, 1 Fe at 1.95 Å, 2 La at 2.42–2.96 Å, 2 Ca at 2.48–2.91 Å
O ×2 at 0.7404 0.4722 0.4718; neighbours 1 Ni at 1.89 Å, 1 Fe at 1.95 Å, 2 La at 2.45–3.01 Å, 2 Ca at 2.56–2.67 Å
O ×2 at 0.3063 0.4804 0.0281; neighbours 1 Ni at 1.89 Å, 1 Fe at 1.95 Å, 2 La at 2.45–3.02 Å, 2 Ca at 2.57–2.65 Å
Volume 108.9 Å³ per formula unit, formation energy -23.60 eV per formula unit

### CaLa2FeO6
Space group R-3 (No. 148), 30 atoms in the conventional cell
Cell: a = 5.767 Å, c = 13.289 Å
Ca ×3 at 0.3333 0.6667 0.1667; neighbours 6 O at 2.23 Å
La ×6 at 0.3333 0.6667 0.4247; neighbours 12 O at 2.40–3.39 Å
Fe ×3 at 0.3333 0.6667 0.6667; neighbours 6 O at 1.89 Å
O ×18 at 0.7043 0.9378 0.0808; neighbours 1 Fe at 1.89 Å, 1 Ca at 2.23 Å, 4 La at 2.40–3.39 Å
Volume 127.6 Å³ per formula unit, formation energy -29.44 eV per formula unit
Same arrangement of atoms: ZnLa2FeO6, ZnLa2TiO6, CaLa2MnO6, ZnLa2MnO6


Crystal structures (±1.2 kcal/mol per atom)

CaLa2FeO6
Space group C2/m (No. 12), 20 atoms in the conventional cell
Cell: a = 9.861 Å, b = 5.484 Å, c = 5.697 Å, β = 121.04 °
Ca ×2 at 0.0000 0.5000 0.5000; neighbours 6 O at 2.24–2.26 Å
La ×4 at 0.2584 0.0000 0.7697; neighbours 10 O at 2.32–3.39 Å
Fe ×2 at 0.5000 0.5000 0.0000; neighbours 6 O at 1.85–2.15 Å
O ×4 at 0.2382 0.0000 0.3464; neighbours 1 Fe at 2.15 Å, 1 Ca at 2.26 Å, 4 La at 2.32–3.39 Å
O ×8 at 0.0614 0.7651 0.8403; neighbours 1 Fe at 1.85 Å, 1 Ca at 2.24 Å, 3 La at 2.48–3.16 Å
Volume 132.0 Å³ per formula unit, formation energy -680 kcal/mol

CaLaFeO4
Space group C222_1 (No. 20), 28 atoms in the conventional cell
Cell: a = 5.384 Å, b = 12.453 Å, c = 5.382 Å
Ca ×4 at 0.5000 0.1036 0.2500; neighbours 9 O at 2.29–2.86 Å
La ×4 at 0.0000 0.1094 0.7500; neighbours 9 O at 2.34–2.72 Å
Fe ×4 at 0.0000 0.2542 0.2500; neighbours 6 O at 1.92–2.19 Å
O ×4 at 0.0000 0.4195 0.2500; neighbours 1 Fe at 2.06 Å, 3 Ca at 2.29–2.71 Å, 2 La at 2.72 Å
O ×4 at 0.5000 0.4214 0.7500; neighbours 1 Fe at 2.19 Å, 3 La at 2.34–2.72 Å, 2 Ca at 2.71 Å
O ×8 at 0.2808 0.2440 0.0316; neighbours 2 Fe at 1.92 Å, 2 Ca at 2.42–2.86 Å, 2 La at 2.47–2.72 Å
Volume 90.2 Å³ per formula unit, formation energy -469 kcal/mol

CaLaFeSbO6
Space group Pc (No. 7), 20 atoms in the conventional cell
Cell: a = 5.554 Å, b = 5.761 Å, c = 9.491 Å, β = 125.08 °
Ca ×2 at 0.7643 0.1930 0.2507; neighbours 8 O at 2.36–2.74 Å
La ×2 at 0.2354 0.6982 0.2497; neighbours 10 O at 2.40–3.39 Å, 1 Sb at 3.24 Å
Fe ×2 at 0.0013 0.2484 0.0007; neighbours 6 O at 2.05–2.19 Å
Sb ×2 at 0.4991 0.2476 0.4991; neighbours 6 O at 1.97–1.99 Å, 1 La at 3.24 Å
O ×2 at 0.3510 0.7229 0.7539; neighbours 1 Sb at 1.98 Å, 1 Fe at 2.05 Å, 1 Ca at 2.36 Å, 2 La at 2.50–3.39 Å
O ×2 at 0.1634 0.5638 0.9531; neighbours 1 Sb at 1.98 Å, 1 Fe at 2.19 Å, 1 Ca at 2.38 Å, 2 La at 2.66–2.72 Å
O ×2 at 0.7340 0.5355 0.5498; neighbours 1 Sb at 1.99 Å, 1 Fe at 2.18 Å, 1 Ca at 2.40 Å, 2 La at 2.66–2.76 Å
O ×2 at 0.6578 0.2176 0.7462; neighbours 1 Sb at 1.98 Å, 1 Fe at 2.05 Å, 2 La at 2.41–3.23 Å, 1 Ca at 2.43 Å
O ×2 at 0.8305 0.0573 0.5438; neighbours 1 Sb at 1.97 Å, 1 Fe at 2.15 Å, 1 La at 2.41 Å, 2 Ca at 2.63–2.70 Å
O ×2 at 0.2631 0.0341 0.9530; neighbours 1 Sb at 1.97 Å, 1 Fe at 2.14 Å, 1 La at 2.40 Å, 2 Ca at 2.64–2.74 Å
Volume 124.2 Å³ per formula unit, formation energy -602 kcal/mol

CaLaFeVO6
Space group F-43m (No. 216), 40 atoms in the conventional cell
Cell: a = 7.691 Å
Ca ×4 at 0.2500 0.2500 0.2500; neighbours 12 O at 2.72 Å
La ×4 at 0.2500 0.2500 0.7500; neighbours 12 O at 2.72 Å
V ×4 at 0.5000 0.5000 0.0000; neighbours 6 O at 1.89 Å
Fe ×4 at 0.0000 0.0000 0.5000; neighbours 6 O at 1.96 Å
O ×24 at 0.0000 0.0000 0.2455; neighbours 1 V at 1.89 Å, 1 Fe at 1.96 Å, 2 Ca at 2.72 Å, 2 La at 2.72 Å
Volume 113.8 Å³ per formula unit, formation energy -655 kcal/mol
Same arrangement of atoms: KZnPrWO6, PrEuHfVO6, SrHfSnNbO6, NaPrZrTiO6

LiCa2FeN2
Space group P4_2/mnm (No. 136), 12 atoms in the conventional cell
Cell: a = 5.333 Å, c = 6.664 Å
Li ×2 at 0.0000 0.0000 0.5000; neighbours 2 N at 1.93 Å
Ca ×4 at 0.0000 0.5000 0.2500; neighbours 4 N at 2.52 Å
Fe ×2 at 0.0000 0.0000 0.0000; neighbours 2 N at 1.84 Å
N ×4 at 0.2439 0.2439 0.0000; neighbours 1 Fe at 1.84 Å, 1 Li at 1.93 Å, 4 Ca at 2.52 Å
Volume 94.7 Å³ per formula unit, formation energy -89 kcal/mol

LiCaFe3SnO8
Space group P2_1 (No. 4), 56 atoms in the conventional cell
Cell: a = 5.968 Å, b = 10.805 Å, c = 9.209 Å, β = 90.19 °
Li ×2 at 0.8802 0.3886 0.9772; neighbours 4 O at 2.02–2.30 Å
Li ×2 at 0.8753 0.0790 0.4943; neighbours 4 O at 2.00–2.10 Å
Ca ×2 at 0.3836 0.3450 0.0102; neighbours 8 O at 2.33–2.55 Å
Ca ×2 at 0.3773 0.1601 0.5084; neighbours 8 O at 2.36–2.55 Å
Fe ×2 at 0.3757 0.1075 0.1900; neighbours 6 O at 1.95–2.05 Å
Fe ×2 at 0.3734 0.6045 0.1712; neighbours 6 O at 1.96–2.08 Å
Fe ×2 at 0.3779 0.3914 0.6855; neighbours 6 O at 1.99–2.08 Å
Fe ×2 at 0.8739 0.3790 0.6801; neighbours 6 O at 1.96–2.14 Å
Fe ×2 at 0.8712 0.8909 0.6664; neighbours 6 O at 1.94–2.11 Å
Fe ×2 at 0.3764 0.8944 0.6616; neighbours 6 O at 1.96–2.10 Å
Sn ×2 at 0.8740 0.1211 0.1866; neighbours 6 O at 2.01–2.08 Å
Sn ×2 at 0.8784 0.6031 0.1695; neighbours 6 O at 2.01–2.08 Å
O ×2 at 0.6227 0.7195 0.2245; neighbours 2 Fe at 2.00–2.03 Å, 1 Sn at 2.04 Å, 2 Ca at 2.54 Å
O ×2 at 0.1309 0.7203 0.2167; neighbours 2 Fe at 1.96 Å, 1 Sn at 2.01 Å
O ×2 at 0.8743 0.9302 0.1653; neighbours 1 Li at 2.02 Å, 1 Sn at 2.07 Å, 2 Fe at 2.08–2.14 Å, 1 Ca at 2.41 Å
O ×2 at 0.3715 0.9284 0.1682; neighbours 3 Fe at 1.95–2.10 Å, 1 Li at 2.05 Å, 1 Ca at 2.38 Å
O ×2 at 0.1271 0.4769 0.1282; neighbours 1 Sn at 2.05 Å, 2 Fe at 2.05–2.11 Å, 1 Li at 2.24 Å, 1 Ca at 2.36 Å
O ×2 at 0.6258 0.4780 0.1322; neighbours 1 Sn at 2.05 Å, 2 Fe at 2.07–2.10 Å, 1 Li at 2.30 Å, 1 Ca at 2.33 Å
O ×2 at 0.1329 0.1612 0.0456; neighbours 1 Fe at 2.05 Å, 2 Sn at 2.07 Å, 1 Ca at 2.51 Å
O ×2 at 0.6144 0.1562 0.0459; neighbours 2 Fe at 2.02–2.08 Å, 1 Sn at 2.05 Å, 1 Ca at 2.48 Å
O ×2 at 0.1253 0.7907 0.7250; neighbours 2 Fe at 1.94–1.96 Å, 1 Sn at 2.01 Å
O ×2 at 0.6238 0.7820 0.7239; neighbours 3 Fe at 1.96–2.05 Å, 2 Ca at 2.51–2.54 Å
O ×2 at 0.8764 0.5719 0.6659; neighbours 2 Fe at 2.05–2.09 Å, 1 Sn at 2.08 Å, 1 Li at 2.10 Å, 1 Ca at 2.40 Å
O ×2 at 0.3732 0.5749 0.6634; neighbours 2 Fe at 1.99–2.04 Å, 1 Li at 2.07 Å, 1 Sn at 2.08 Å, 1 Ca at 2.36 Å
O ×2 at 0.1214 0.0247 0.6278; neighbours 1 Li at 2.00 Å, 1 Sn at 2.05 Å, 2 Fe at 2.10 Å, 1 Ca at 2.39 Å
O ×2 at 0.6263 0.0231 0.6336; neighbours 3 Fe at 2.00–2.07 Å, 1 Li at 2.06 Å, 1 Ca at 2.39 Å
O ×2 at 0.1324 0.3503 0.5463; neighbours 3 Fe at 1.99 Å, 1 Ca at 2.55 Å
O ×2 at 0.6182 0.3470 0.5464; neighbours 3 Fe at 1.98 Å, 1 Ca at 2.50 Å
Volume 148.5 Å³ per formula unit, formation energy -672 kcal/mol